## Polymorphs of K3Pm (calculated, ±3 kJ/mol)

a) I4/mmm, 260.2 Å³ per formula unit, energy above the lowest 0.4 kJ/mol; a = 6.267 Å, c = 13.249 Å
   K (0.000, 0.500, 0.250): 8 K at 4.43–4.56 Å, 4 Pm at 4.56 Å
   K (0.500, 0.500, 0.000): 4 Pm at 4.43 Å, 8 K at 4.56 Å
   Pm (0.000, 0.000, 0.000): 12 K at 4.43–4.56 Å
b) P6_3/mmc, 259.8 Å³ per formula unit, energy above the lowest 0.0 kJ/mol; a = 9.010 Å, c = 7.394 Å
   K (0.338, 0.169, 0.750): 8 K at 4.45–4.56 Å, 4 Pm at 4.50 Å
   Pm (0.667, 0.333, 0.250): 12 K at 4.50 Å